## Crystal structures of Mn4Nb2O9 (computed, machine-learned potential, ±10 kJ/mol)

a) P-3c1, 173.5 Å³ per formula unit, energy above the lowest 0.0 kJ/mol; a = 5.306 Å, c = 14.230 Å
   Mn: 6 O at 2.08–2.31 Å
   Nb: 6 O at 1.89–2.13 Å
   O: 2 to 3 Mn at 2.08–2.31 Å, 1 to 2 Nb at 1.89–2.13 Å

b) Cc, 172.7 Å³ per formula unit, energy above the lowest 28.5 kJ/mol; a = 9.894 Å, b = 5.302 Å, c = 13.187 Å, β = 92.8 °
   Mn: 6 O at 2.07–2.40 Å
   Nb: 6 O at 1.86–2.29 Å
   O: 1 to 2 Nb at 1.86–2.29 Å, 2 to 3 Mn at 2.07–2.40 Å

---

## Crystal structures of Li2Mn3NbO8 (±9 kJ/mol)

A) P-1, 150.9 Å³ per formula unit, relative energy 49.9 kJ/mol
   Li: 4 O at 1.92–2.09 Å
   Mn: 6 O at 1.91–2.25 Å
   Nb: 6 O at 1.92–2.06 Å
   O: 2 to 3 Mn at 1.91–2.25 Å, 1 Li at 1.92–2.09 Å, 0 to 1 Nb at 1.92–2.06 Å

B) P2_12_12_1, 150.7 Å³ per formula unit, relative energy 48.8 kJ/mol
   Li: 4 O at 1.92–2.06 Å
   Mn: 6 O at 1.87–2.22 Å
   Nb: 6 O at 1.89–2.12 Å
   O: 0 to 1 Nb at 1.89–2.12 Å, 1 Li at 1.92–2.06 Å, 2 to 3 Mn at 1.87–2.22 Å

C) P-1, 151.0 Å³ per formula unit, relative energy 42.8 kJ/mol
   Li: 4 O at 1.93–2.08 Å
   Mn: 6 O at 1.88–2.31 Å
   Nb: 6 O at 1.89–2.06 Å
   O: 2 to 3 Mn at 1.88–2.31 Å, 1 Li at 1.93–2.08 Å, 0 to 1 Nb at 1.89–2.06 Å

D) Cc, 144.7 Å³ per formula unit, relative energy 0.0 kJ/mol
   Li: 4 O at 1.81–2.05 Å
   Mn: 6 O at 1.92–2.29 Å
   Nb: 6 O at 1.85–2.25 Å
   O: 0 to 1 Nb at 1.85–2.25 Å, 1 Li at 1.81–2.05 Å, 2 to 3 Mn at 1.92–2.29 Å

E) C2/m, 151.1 Å³ per formula unit, relative energy 39.3 kJ/mol
   Li: 4 O at 1.99–2.03 Å
   Mn: 6 O at 1.90–2.27 Å
   Nb: 6 O at 1.96–2.05 Å
   O: 2 to 3 Mn at 1.90–2.27 Å, 1 Li at 1.99–2.03 Å, 0 to 1 Nb at 1.96–2.05 Å

F) P2_1/c, 150.8 Å³ per formula unit, relative energy 50.1 kJ/mol
   Li: 4 O at 1.92–2.09 Å
   Mn: 6 O at 1.91–2.27 Å
   Nb: 6 O at 1.93–2.06 Å
   O: 2 to 3 Mn at 1.91–2.27 Å, 1 Li at 1.92–2.09 Å, 0 to 1 Nb at 1.93–2.06 Å

---

## Relaxed crystal structures (±0.05 eV/atom)

### Mg6NbMn
Space group Amm2 (No. 38), 16 atoms in the conventional cell
Cell: a = 4.917 Å, b = 6.061 Å, c = 10.944 Å
Mg ×4 at 0.0000 0.2498 0.4216; neighbours 8 Mg at 3.03–3.09 Å, 2 Mn at 3.06–3.19 Å, 2 Nb at 3.10–3.15 Å
Mg ×4 at 0.5000 0.7431 0.0855; neighbours 8 Mg at 2.95–3.25 Å, 2 Nb at 3.03 Å, 2 Mn at 3.04 Å
Mg ×2 at 0.5000 0.0000 0.3204; neighbours 2 Mn at 2.99 Å, 10 Mg at 3.01–3.25 Å
Mg ×2 at 0.5000 0.5000 0.3260; neighbours 2 Nb at 2.97 Å, 10 Mg at 3.02–3.24 Å
Mn ×2 at 0.0000 0.0000 0.1649; neighbours 10 Mg at 2.99–3.19 Å, 2 Nb at 3.03 Å
Nb ×2 at 0.0000 0.5000 0.1741; neighbours 10 Mg at 2.97–3.15 Å, 2 Mn at 3.03 Å
Volume 163.1 Å³ per formula unit, formation energy 0.207 eV/atom

---

### Sr2DyRuO6
Space group P2_1/c (No. 14), 20 atoms in the conventional cell
Cell: a = 5.748 Å, b = 5.782 Å, c = 9.934 Å, β = 124.99 °
Sr ×4 at 0.7418 0.9659 0.7491; neighbours 10 O at 2.52–3.27 Å
Dy ×2 at 0.0000 0.0000 0.5000; neighbours 6 O at 2.21 Å
Ru ×2 at 0.5000 0.5000 0.5000; neighbours 6 O at 1.95 Å
O ×4 at 0.7312 0.3010 0.4622; neighbours 1 Ru at 1.95 Å, 1 Dy at 2.21 Å, 3 Sr at 2.54–2.89 Å
O ×4 at 0.6567 0.7709 0.4607; neighbours 1 Ru at 1.95 Å, 1 Dy at 2.22 Å, 3 Sr at 2.54–2.85 Å
O ×4 at 0.8060 0.5175 0.7333; neighbours 1 Ru at 1.95 Å, 1 Dy at 2.21 Å, 4 Sr at 2.52–3.27 Å
Volume 135.2 Å³ per formula unit, formation energy -2.708 eV/atom

---

### NaAl6Sb7Te8Cl24
Space group P-1 (No. 2), 92 atoms in the conventional cell
Cell: a = 12.142 Å, b = 12.749 Å, c = 18.269 Å, α = 87.49 °, β = 89.47 °, γ = 74.02 °
Na ×2 at 0.3418 0.2481 0.7096; neighbours 6 Cl at 2.73–3.06 Å
Al ×2 at 0.1974 0.6922 0.1115; neighbours 4 Cl at 2.13–2.15 Å
Al ×2 at 0.2814 0.9907 0.8533; neighbours 4 Cl at 2.12–2.16 Å
Al ×2 at 0.3460 0.4012 0.9164; neighbours 4 Cl at 2.11–2.17 Å
Al ×2 at 0.6987 0.1795 0.5985; neighbours 4 Cl at 2.12–2.15 Å
Al ×2 at 0.7898 0.4548 0.3664; neighbours 4 Cl at 2.12–2.16 Å
Al ×2 at 0.8287 0.8686 0.4028; neighbours 4 Cl at 2.11–2.18 Å
Sb ×2 at 0.2411 0.2599 0.2414; neighbours 6 Te at 3.00–3.05 Å
Sb ×2 at 0.1396 0.9968 0.2014; neighbours 3 Te at 2.85 Å
Sb ×2 at 0.3696 0.5030 0.2918; neighbours 3 Te at 2.84–2.88 Å
Sb ×2 at 0.2143 0.1922 0.0320; neighbours 3 Te at 2.84–2.91 Å
Sb ×2 at 0.2550 0.3224 0.4504; neighbours 3 Te at 2.84–2.89 Å
Sb ×2 at 0.9313 0.3011 0.1502; neighbours 3 Te at 2.84–2.87 Å
Sb ×2 at 0.5489 0.1872 0.3399; neighbours 3 Te at 2.84–2.87 Å
Te ×2 at 0.1177 0.3852 0.1088; neighbours 3 Sb at 2.84–3.01 Å
Te ×2 at 0.3442 0.1259 0.3760; neighbours 3 Sb at 2.84–3.01 Å
Te ×2 at 0.0331 0.1856 0.2812; neighbours 3 Sb at 2.85–3.00 Å
Te ×2 at 0.4650 0.3141 0.2105; neighbours 3 Sb at 2.84–3.03 Å
Te ×2 at 0.3365 0.0623 0.1533; neighbours 3 Sb at 2.86–3.00 Å
Te ×2 at 0.1551 0.4647 0.3287; neighbours 3 Sb at 2.85–3.05 Å
Te ×2 at 0.0230 0.1054 0.0727; neighbours 3 Sb at 2.85–2.91 Å
Te ×2 at 0.4668 0.3781 0.4224; neighbours 3 Sb at 2.86–2.89 Å
Cl ×2 at 0.2409 0.8362 0.0722; neighbours 1 Al at 2.14 Å
Cl ×2 at 0.1342 0.7123 0.2206; neighbours 1 Al at 2.13 Å
Cl ×2 at 0.0735 0.6646 0.0371; neighbours 1 Al at 2.15 Å
Cl ×2 at 0.3408 0.5512 0.1148; neighbours 1 Al at 2.13 Å
Cl ×2 at 0.3830 0.0318 0.7645; neighbours 1 Al at 2.16 Å, 1 Na at 2.80 Å
Cl ×2 at 0.1219 0.1100 0.8642; neighbours 1 Al at 2.12 Å
Cl ×2 at 0.2537 0.8377 0.8277; neighbours 1 Al at 2.14 Å
Cl ×2 at 0.3815 0.9773 0.9501; neighbours 1 Al at 2.13 Å
Cl ×2 at 0.1698 0.4014 0.9091; neighbours 1 Al at 2.14 Å
Cl ×2 at 0.4111 0.2996 0.0132; neighbours 1 Al at 2.17 Å
Cl ×2 at 0.3574 0.5633 0.9193; neighbours 1 Al at 2.11 Å
Cl ×2 at 0.4380 0.3218 0.8245; neighbours 1 Al at 2.14 Å, 1 Na at 2.73 Å
Cl ×2 at 0.7021 0.3441 0.5717; neighbours 1 Al at 2.15 Å
Cl ×2 at 0.6025 0.1710 0.6970; neighbours 1 Al at 2.15 Å, 1 Na at 3.06 Å
Cl ×2 at 0.6166 0.1256 0.5102; neighbours 1 Al at 2.14 Å
Cl ×2 at 0.8657 0.0757 0.6172; neighbours 1 Al at 2.12 Å
Cl ×2 at 0.8605 0.4919 0.2638; neighbours 1 Al at 2.14 Å
Cl ×2 at 0.6314 0.5795 0.3828; neighbours 1 Al at 2.16 Å, 1 Na at 2.80 Å
Cl ×2 at 0.7533 0.3016 0.3579; neighbours 1 Al at 2.13 Å
Cl ×2 at 0.9051 0.4525 0.4530; neighbours 1 Al at 2.12 Å
Cl ×2 at 0.6489 0.8765 0.4194; neighbours 1 Al at 2.18 Å, 1 Na at 2.88 Å
Cl ×2 at 0.9114 0.8285 0.5073; neighbours 1 Al at 2.14 Å
Cl ×2 at 0.8427 0.0177 0.3543; neighbours 1 Al at 2.11 Å
Cl ×2 at 0.8854 0.7356 0.3317; neighbours 1 Al at 2.14 Å, 1 Na at 2.82 Å
Volume 1358.0 Å³ per formula unit, formation energy -1.238 eV/atom

---

### Ba3Al3As5
Space group R-3c (No. 167), 198 atoms in the conventional cell
Cell: a = 14.924 Å, c = 29.574 Å
Ba ×36 at 0.1386 0.3569 0.0060; neighbours 7 As at 3.21–3.80 Å, 5 Al at 3.64–4.19 Å, 5 Ba at 4.40–4.83 Å
Ba ×12 at 0.3333 0.6667 0.0639; neighbours 6 As at 3.24–3.64 Å, 3 Al at 3.97 Å, 4 Ba at 4.35–4.40 Å
Ba ×6 at 0.3333 0.6667 0.9167; neighbours 6 As at 3.19 Å, 3 Al at 4.05 Å, 8 Ba at 4.35–4.83 Å
Al ×36 at 0.0314 0.5551 0.0490; neighbours 4 As at 2.40–2.56 Å, 4 Ba at 3.73–4.19 Å
Al ×18 at 0.7289 0.0000 0.2500; neighbours 4 As at 2.45–2.54 Å, 5 Ba at 3.64–4.05 Å
As ×36 at 0.1352 0.6036 0.9784; neighbours 3 Al at 2.48–2.56 Å, 4 Ba at 3.19–3.80 Å
As ×36 at 0.1103 0.4822 0.0976; neighbours 2 Al at 2.43–2.45 Å, 4 Ba at 3.21–3.44 Å
As ×18 at 0.3704 0.0000 0.2500; neighbours 2 Al at 2.40 Å, 4 Ba at 3.42–3.51 Å
Volume 316.9 Å³ per formula unit, formation energy -1.069 eV/atom